Crystal structures (computed, from a machine-learned potential, ±0.03 eV/atom)

### Fe4O5F3
Space group Amm2 (No. 38), 24 atoms in the conventional cell
Cell: a = 5.882 Å, b = 6.277 Å, c = 6.859 Å
Fe ×4 at 0.7428 0.0000 0.9894
Fe ×2 at 0.5000 0.0000 0.5314
Fe ×2 at 0.0000 0.0000 0.4922
O ×2 at 0.5000 0.0000 0.8105
O ×8 at 0.7640 0.1936 0.4999
F ×2 at 0.0000 0.0000 0.8031
F ×2 at 0.5000 0.0000 0.1964
F ×2 at 0.0000 0.0000 0.1876
Volume 126.6 Å³ per formula unit, formation energy -1.860 eV/atom

---

### Mg14SiCO16
Space group Pm (No. 6), 32 atoms in the conventional cell
Cell: a = 4.158 Å, b = 8.453 Å, c = 8.349 Å, β = 90.10 °
Mg ×1 at 0.9964 0.0000 0.4999
Mg ×1 at 0.0009 0.5000 0.5002
Mg ×2 at 0.4754 0.7214 0.9980
Mg ×2 at 0.4939 0.7484 0.5030
Mg ×1 at 0.4980 0.0000 0.2488
Mg ×1 at 0.5059 0.5000 0.2552
Mg ×1 at 0.4990 0.0000 0.7543
Mg ×1 at 0.4972 0.5000 0.7548
Mg ×2 at 0.9896 0.7396 0.2461
Mg ×2 at 0.9938 0.7418 0.7632
Si ×1 at 0.0338 0.0000 0.0035
C ×1 at 0.0682 0.5000 0.9411
O ×1 at 0.9957 0.0000 0.2369
O ×1 at 0.0059 0.5000 0.2688
O ×1 at 0.9954 0.0000 0.7747
O ×1 at 0.9981 0.5000 0.7330
O ×2 at 0.4883 0.7457 0.2458
O ×2 at 0.4944 0.7515 0.7531
O ×1 at 0.4325 0.0000 0.0028
O ×1 at 0.7212 0.5000 0.9837
O ×1 at 0.4961 0.0000 0.5007
O ×1 at 0.5011 0.5000 0.5046
O ×2 at 0.9481 0.8110 0.0065
O ×2 at 0.9939 0.7576 0.5026
Volume 293.4 Å³ per formula unit, formation energy -2.756 eV/atom

---

### MgNd2Se4
Space group Pca2_1 (No. 29), 56 atoms in the conventional cell
Cell: a = 13.400 Å, b = 8.023 Å, c = 13.419 Å
Nd ×4 at 0.6075 0.3820 0.6856
Nd ×4 at 0.6277 0.8812 0.3258
Nd ×4 at 0.6340 0.1243 0.9914
Nd ×4 at 0.6360 0.6242 0.9921
Mg ×4 at 0.6066 0.8750 0.6916
Mg ×4 at 0.6267 0.3728 0.3199
Se ×4 at 0.5105 0.3805 0.8802
Se ×4 at 0.5318 0.8794 0.1287
Se ×4 at 0.5208 0.8673 0.8684
Se ×4 at 0.5444 0.3680 0.1390
Se ×4 at 0.7090 0.3730 0.4984
Se ×4 at 0.7091 0.8755 0.5233
Se ×4 at 0.7331 0.6256 0.7758
Se ×4 at 0.7286 0.1279 0.7768
Volume 180.3 Å³ per formula unit, formation energy -1.966 eV/atom

---

### La3TaCl6O4
Space group P6_3/m (No. 176), 28 atoms in the conventional cell
Cell: a = 12.775 Å, c = 3.993 Å
La ×6 at 0.3969 0.1145 0.7500
Ta ×2 at 0.3333 0.6667 0.7500
Cl ×6 at 0.4467 0.3744 0.7500
Cl ×6 at 0.1464 0.8987 0.7500
O ×6 at 0.2007 0.6920 0.7500
O ×2 at 0.6667 0.3333 0.7500
Volume 282.1 Å³ per formula unit, formation energy -3.115 eV/atom
Same arrangement of atoms: Ce3TaCl6O4, Nd3TaCl6O4

Crystal structures (±1.2 kcal/mol per atom)

TbF4
Space group C2/c (No. 15), 60 atoms in the conventional cell
Cell: a = 12.112 Å, b = 10.234 Å, c = 7.921 Å, β = 126.29 °
Tb ×8; neighbours 8 F at 2.12–2.19 Å
Tb ×4; neighbours 8 F at 2.14–2.22 Å
F ×8; neighbours 2 Tb at 2.12–2.16 Å
F ×8; neighbours 2 Tb at 2.15–2.19 Å
F ×4; neighbours 2 Tb at 2.19 Å
F ×4; neighbours 2 Tb at 2.13 Å
F ×8; neighbours 2 Tb at 2.14 Å
F ×8; neighbours 2 Tb at 2.16–2.22 Å
F ×8; neighbours 2 Tb at 2.15–2.17 Å
Volume 66.0 Å³ per formula unit, formation energy −426 kcal/mol

---

H18TeBr6O8
Space group P2_1/c (No. 14), 66 atoms in the conventional cell
Cell: a = 7.618 Å, b = 9.520 Å, c = 13.884 Å, β = 121.31 °
Te ×2; neighbours 6 Br at 2.69–2.70 Å
H ×4; neighbours 1 O at 1.01 Å
H ×4; neighbours 1 O at 1.01 Å
H ×4; neighbours 1 O at 1.02 Å
H ×4; neighbours 1 O at 0.97 Å
H ×4; neighbours 1 O at 0.98 Å
H ×4; neighbours 1 O at 0.98 Å
H ×4; neighbours 1 O at 0.97 Å
H ×4; neighbours 1 O at 0.98 Å
H ×4; neighbours 1 O at 0.97 Å
Br ×4; neighbours 1 Te at 2.69 Å
Br ×4; neighbours 1 Te at 2.70 Å
Br ×4; neighbours 1 Te at 2.69 Å
O ×4; neighbours 3 H at 1.01 Å
O ×4; neighbours 2 H at 0.97 Å
O ×4; neighbours 2 H at 0.97 Å
O ×4; neighbours 2 H at 0.97 Å
Volume 430.2 Å³ per formula unit, formation energy −717 kcal/mol